## Crystal structures (calculated, from a machine-learned potential, ±0.05 eV/atom)

### Li2MnO2F
Space group Cc (No. 9), 24 atoms in the conventional cell
Cell: a = 5.043 Å, b = 8.753 Å, c = 5.043 Å, β = 110.12 °
Li ×4 at 0.5086 0.7479 0.7560; neighbours 2 F at 1.94–2.07 Å, 4 O at 2.05–2.29 Å
Li ×4 at 0.9802 0.5884 0.7659; neighbours 4 O at 2.03–2.04 Å, 2 F at 2.12–2.33 Å
Mn ×4 at 0.0207 0.9017 0.7486; neighbours 4 O at 1.87–2.06 Å, 2 F at 2.04–2.28 Å
O ×4 at 0.2200 0.9352 0.4943; neighbours 2 Mn at 1.90–1.93 Å, 4 Li at 2.03–2.29 Å
O ×4 at 0.2678 0.7375 0.0111; neighbours 2 Mn at 1.87–2.06 Å, 4 Li at 2.03–2.09 Å
F ×4 at 0.7527 0.9086 0.9741; neighbours 4 Li at 1.94–2.33 Å, 2 Mn at 2.04–2.28 Å
Volume 52.3 Å³ per formula unit, formation energy -2.416 eV/atom

### Mn3Fe3Si2
Space group R3m (No. 160), 24 atoms in the conventional cell
Cell: a = 3.984 Å, c = 19.518 Å
Mn ×3 at 0.0000 0.0000 0.1247; neighbours 4 Fe at 2.44–2.46 Å, 4 Si at 2.45 Å, 6 Mn at 2.81 Å
Mn ×3 at 0.6667 0.3333 0.2079; neighbours 4 Si at 2.43 Å, 7 Fe at 2.44–2.83 Å, 3 Mn at 2.82 Å
Mn ×3 at 0.3333 0.6667 0.0419; neighbours 7 Fe at 2.43–2.82 Å, 4 Si at 2.45 Å, 3 Mn at 2.81 Å
Fe ×3 at 0.0000 0.0000 0.2505; neighbours 5 Mn at 2.43–2.46 Å, 3 Fe at 2.44 Å, 6 Si at 2.80 Å
Fe ×3 at 0.6667 0.3333 0.0830; neighbours 1 Fe at 2.43 Å, 7 Mn at 2.44 Å, 6 Si at 2.82 Å
Fe ×3 at 0.3333 0.6667 0.2920; neighbours 4 Fe at 2.43 Å, 4 Si at 2.43 Å, 6 Mn at 2.82 Å
Si ×3 at 0.6667 0.3333 0.3326; neighbours 5 Mn at 2.43–2.45 Å, 9 Fe at 2.43–2.82 Å
Si ×3 at 0.3333 0.6667 0.1674; neighbours 7 Fe at 2.43–2.83 Å, 7 Mn at 2.43–2.45 Å
Volume 89.4 Å³ per formula unit, formation energy -0.195 eV/atom

---

## Crystal structure (±3 kJ/mol per atom)

Li4In3NbP6O24
Space group Pc (No. 7), 76 atoms in the conventional cell
Cell: a = 8.685 Å, b = 8.854 Å, c = 15.005 Å, β = 125.32 °
Li ×2 at 0.6128 0.4711 0.8207; neighbours 4 O at 1.91–2.05 Å
Li ×2 at 0.9629 0.5247 0.1810; neighbours 4 O at 1.87–2.00 Å
Li ×2 at 0.0332 0.0280 0.3182; neighbours 4 O at 1.90–1.93 Å
Li ×2 at 0.3825 0.9661 0.6714; neighbours 4 O at 1.93–2.10 Å
Nb ×2 at 0.6347 0.7954 0.8890; neighbours 6 O at 1.90–2.04 Å
In ×2 at 0.8622 0.2131 0.1144; neighbours 6 O at 2.06–2.17 Å
In ×2 at 0.1360 0.7075 0.3852; neighbours 6 O at 2.08–2.21 Å
In ×2 at 0.3649 0.2905 0.6156; neighbours 6 O at 2.05–2.16 Å
P ×2 at 0.4529 0.9892 0.5002; neighbours 4 O at 1.50–1.58 Å
P ×2 at 0.0416 0.8552 0.1478; neighbours 4 O at 1.52–1.58 Å
P ×2 at 0.7523 0.1414 0.8531; neighbours 4 O at 1.50–1.58 Å
P ×2 at 0.2598 0.6484 0.6528; neighbours 4 O at 1.51–1.58 Å
P ×2 at 0.9535 0.3564 0.3533; neighbours 4 O at 1.50–1.57 Å
P ×2 at 0.5443 0.5082 0.0001; neighbours 4 O at 1.50–1.59 Å
O ×2 at 0.3781 0.5924 0.4266; neighbours 1 P at 1.50 Å, 1 In at 2.08 Å
O ×2 at 0.5229 0.3776 0.5659; neighbours 1 P at 1.50 Å, 1 In at 2.05 Å
O ×2 at 0.0917 0.3633 0.1594; neighbours 1 P at 1.52 Å, 1 Li at 1.95 Å, 1 In at 2.15 Å
O ×2 at 0.7593 0.6607 0.8377; neighbours 1 P at 1.57 Å, 1 Li at 2.03 Å, 1 Nb at 2.04 Å
O ×2 at 0.2694 0.9198 0.4057; neighbours 1 P at 1.52 Å, 1 Li at 1.93 Å, 1 In at 2.13 Å
O ×2 at 0.8749 0.8221 0.0247; neighbours 1 P at 1.58 Å, 1 Nb at 1.91 Å
O ×2 at 0.6057 0.2624 0.7821; neighbours 1 P at 1.53 Å, 1 Li at 1.93 Å, 1 In at 2.15 Å
O ×2 at 0.0006 0.0037 0.1803; neighbours 1 P at 1.52 Å, 1 Li at 1.93 Å, 1 In at 2.12 Å
O ×2 at 0.6518 0.9821 0.8192; neighbours 1 P at 1.58 Å, 1 Nb at 2.01 Å, 1 Li at 2.10 Å
O ×2 at 0.4170 0.0765 0.5735; neighbours 1 P at 1.52 Å, 1 Li at 1.93 Å, 1 In at 2.13 Å
O ×2 at 0.8335 0.1676 0.9712; neighbours 1 P at 1.50 Å, 1 In at 2.06 Å
O ×2 at 0.0452 0.7246 0.2144; neighbours 1 P at 1.52 Å, 1 Li at 1.87 Å, 1 In at 2.21 Å
O ×2 at 0.9617 0.2342 0.2843; neighbours 1 P at 1.53 Å, 1 Li at 1.90 Å, 1 In at 2.17 Å
O ×2 at 0.2083 0.7061 0.5443; neighbours 1 P at 1.51 Å, 1 In at 2.09 Å
O ×2 at 0.5764 0.5999 0.9207; neighbours 1 P at 1.59 Å, 1 Nb at 1.94 Å, 1 Li at 2.05 Å
O ×2 at 0.3676 0.4994 0.6880; neighbours 1 P at 1.53 Å, 1 Li at 1.91 Å, 1 In at 2.14 Å
O ×2 at 0.9585 0.5138 0.3125; neighbours 1 P at 1.53 Å, 1 Li at 2.00 Å, 1 In at 2.14 Å
O ×2 at 0.3964 0.7725 0.7380; neighbours 1 P at 1.58 Å, 1 Li at 1.95 Å, 1 Nb at 2.01 Å
O ×2 at 0.1062 0.3387 0.4729; neighbours 1 P at 1.50 Å, 1 In at 2.06 Å
O ×2 at 0.7309 0.4256 0.0743; neighbours 1 P at 1.52 Å, 1 Li at 1.91 Å, 1 In at 2.10 Å
O ×2 at 0.2233 0.1337 0.6553; neighbours 1 P at 1.52 Å, 1 Li at 1.95 Å, 1 In at 2.16 Å
O ×2 at 0.9071 0.8642 0.3344; neighbours 1 P at 1.53 Å, 1 Li at 1.92 Å, 1 In at 2.17 Å
O ×2 at 0.6046 0.1252 0.0669; neighbours 1 P at 1.50 Å, 1 In at 2.07 Å
O ×2 at 0.5150 0.8983 0.9446; neighbours 1 P at 1.58 Å, 1 Nb at 1.90 Å
Volume 470.7 Å³ per formula unit, formation energy -9284 kJ/mol